Relaxed crystal structures (computed, machine-learned potential, ±0.03 eV/atom)

### SrLaMn2O5
Space group Cm (No. 8), 36 atoms in the conventional cell
Cell: a = 7.627 Å, b = 16.549 Å, c = 5.350 Å, β = 134.38 °
Sr ×4 at 0.7565 0.6374 0.5090; neighbours 9 O at 2.37–2.95 Å
La ×4 at 0.2353 0.3611 0.4853; neighbours 9 O at 2.39–3.10 Å
Mn ×2 at 0.3054 0.5000 0.0272; neighbours 4 O at 2.02–2.13 Å
Mn ×2 at 0.7022 0.5000 0.9110; neighbours 4 O at 2.02–2.12 Å
Mn ×4 at 0.2474 0.2503 0.0025; neighbours 6 O at 1.91–2.23 Å
O ×2 at 0.3302 0.5000 0.6545; neighbours 2 Mn at 2.12 Å, 2 La at 2.39 Å
O ×2 at 0.6591 0.5000 0.4910; neighbours 2 Mn at 2.02 Å, 2 Sr at 2.37 Å
O ×4 at 0.7994 0.6166 0.0622; neighbours 2 Mn at 2.02–2.23 Å, 2 La at 2.41–3.10 Å, 2 Sr at 2.65–2.76 Å
O ×4 at 0.2193 0.3825 0.9947; neighbours 2 Mn at 2.02–2.20 Å, 2 Sr at 2.55–2.95 Å, 2 La at 2.57–2.83 Å
O ×4 at 0.4991 0.2559 0.5043; neighbours 2 Mn at 1.91 Å, 2 La at 2.61–2.69 Å, 2 Sr at 2.63–2.71 Å
O ×4 at 0.4943 0.7414 0.9963; neighbours 2 Mn at 1.91 Å, 2 La at 2.59–2.72 Å, 2 Sr at 2.61–2.74 Å
Volume 120.7 Å³ per formula unit, formation energy -2.787 eV/atom

### CuAlAsO5
Space group P2_1/c (No. 14), 32 atoms in the conventional cell
Cell: a = 7.309 Å, b = 10.197 Å, c = 5.587 Å, β = 100.03 °
Al ×4 at 0.1446 0.6777 0.4353; neighbours 4 O at 1.74–1.76 Å
Cu ×4 at 0.5388 0.3594 0.0906; neighbours 5 O at 1.95–2.36 Å
As ×4 at 0.7262 0.6091 0.4258; neighbours 4 O at 1.67–1.70 Å
O ×4 at 0.0967 0.2018 0.1244; neighbours 1 As at 1.67 Å, 1 Al at 1.75 Å
O ×4 at 0.3749 0.4594 0.8413; neighbours 1 As at 1.70 Å, 2 Cu at 1.96 Å
O ×4 at 0.7636 0.2224 0.7668; neighbours 2 Al at 1.74 Å, 1 Cu at 1.95 Å
O ×4 at 0.8055 0.4874 0.6168; neighbours 1 As at 1.67 Å, 1 Al at 1.76 Å
O ×4 at 0.5686 0.8064 0.0467; neighbours 1 As at 1.67 Å, 2 Cu at 1.96–2.36 Å
Volume 102.5 Å³ per formula unit, formation energy -1.979 eV/atom

### K2NaCoN6O12
Space group Fm-3 (No. 202), 88 atoms in the conventional cell
Cell: a = 10.101 Å
K ×8 at 0.2500 0.7500 0.7500; neighbours 12 O at 2.92 Å
Na ×4 at 0.5000 0.0000 0.0000; neighbours 12 O at 2.71 Å
Co ×4 at 0.0000 0.5000 0.5000; neighbours 6 N at 1.94 Å
N ×24 at 0.1920 0.0000 0.0000; neighbours 2 O at 1.23 Å, 1 Co at 1.94 Å
O ×48 at 0.5000 0.1056 0.7535; neighbours 1 N at 1.23 Å, 1 Na at 2.71 Å, 2 K at 2.92 Å
Volume 257.7 Å³ per formula unit, formation energy -0.775 eV/atom

### Mg3SO9
Space group P1 (No. 1), 13 atoms in the conventional cell
Cell: a = 5.155 Å, b = 5.338 Å, c = 6.623 Å, α = 112.47 °, β = 96.28 °, γ = 95.58 °
Mg ×1 at 0.3621 0.8024 0.0050; neighbours 5 O at 2.04–2.51 Å
Mg ×1 at 0.8574 0.4092 0.0068; neighbours 5 O at 1.98–2.44 Å
Mg ×1 at 0.1167 0.1550 0.3865; neighbours 6 O at 1.99–2.18 Å
S ×1 at 0.7833 0.8875 0.8877; neighbours 1 O at 1.75 Å
O ×1 at 0.5003 0.0663 0.3366; neighbours 1 O at 1.41 Å, 2 Mg at 2.10 Å
O ×1 at 0.4993 0.4870 0.0635; neighbours 1 O at 1.43 Å, 2 Mg at 1.98–2.04 Å
O ×1 at 0.9642 0.3248 0.6861; neighbours 1 O at 1.34 Å, 2 Mg at 2.12–2.14 Å
O ×1 at 0.9883 0.8224 0.0848; neighbours 1 S at 1.75 Å, 3 Mg at 2.06–2.09 Å
O ×1 at 0.3037 0.9398 0.5707; neighbours 1 O at 1.30 Å, 1 Mg at 2.18 Å
O ×1 at 0.1461 0.4067 0.2303; neighbours 1 O at 1.47 Å, 2 Mg at 1.99 Å
O ×1 at 0.2939 0.2781 0.0494; neighbours 2 O at 1.43–1.47 Å, 2 Mg at 2.44–2.51 Å
O ×1 at 0.1826 0.4881 0.6939; neighbours 1 O at 1.34 Å, 2 Mg at 2.09–2.13 Å
O ×1 at 0.5180 0.9325 0.4830; neighbours 2 O at 1.30–1.41 Å
Volume 165.5 Å³ per formula unit, formation energy -1.034 eV/atom